## CaNdCrO4 polymorphs (calculated, from a machine-learned potential, ±1.1 kcal/mol)

a) I4mm, 85.7 Å³ per formula unit, relative energy 0.7 kcal/mol
   Ca: 9 O at 2.26–2.71 Å
   Nd: 9 O at 2.23–2.70 Å
   Cr: 6 O at 1.90–2.06 Å
   O: 2 Cr at 1.90 Å, 2 Nd at 2.51 Å, 2 Ca at 2.56 Å
   O: 1 Cr at 2.06 Å, 1 Ca at 2.26 Å, 4 Nd at 2.70 Å
   O: 1 Cr at 1.99 Å, 1 Nd at 2.23 Å, 4 Ca at 2.71 Å

b) Cmc2_1, 86.2 Å³ per formula unit, relative energy 0.0 kcal/mol
   Ca: 9 O at 2.25–3.14 Å
   Nd: 9 O at 2.27–3.16 Å
   Cr: 6 O at 1.92–2.07 Å
   O: 2 Cr at 1.92 Å, 2 Nd at 2.44–2.61 Å, 2 Ca at 2.46–2.68 Å
   O: 1 Cr at 1.99 Å, 3 Ca at 2.25–3.14 Å, 2 Nd at 2.69 Å
   O: 1 Cr at 2.07 Å, 3 Nd at 2.27–3.16 Å, 2 Ca at 2.69 Å

c) C2/m, 86.5 Å³ per formula unit, relative energy 0.1 kcal/mol
   Ca: 9 O at 2.28–3.11 Å
   Nd: 9 O at 2.26–3.19 Å
   Cr: 6 O at 1.93–2.03 Å
   Cr: 6 O at 1.92–2.03 Å
   O: 1 Cr at 2.03 Å, 3 Ca at 2.28–2.70 Å, 2 Nd at 2.32–3.19 Å
   O: 1 Cr at 2.03 Å, 3 Nd at 2.26–2.70 Å, 2 Ca at 2.41–3.11 Å
   O: 2 Cr at 1.92 Å, 2 Nd at 2.45–2.62 Å, 2 Ca at 2.46–2.69 Å